Crystal structures (computed, machine-learned potential, ±5 kJ/mol per atom)

### PtGeTe
Space group P2_13 (No. 198), 12 atoms in the conventional cell
Cell: a = 6.229 Å
Ge ×4 at 0.1222 0.8778 0.3778; neighbours 3 Pt at 2.51 Å, 1 Te at 2.65 Å
Te ×4 at 0.8766 0.1234 0.6234; neighbours 1 Ge at 2.65 Å, 3 Pt at 2.67 Å
Pt ×4 at 0.5140 0.4860 0.9860; neighbours 3 Ge at 2.51 Å, 3 Te at 2.67 Å
Volume 60.4 Å³ per formula unit, formation energy -139 kJ/mol

### H7BrO3
Space group Cc (No. 9), 44 atoms in the conventional cell
Cell: a = 11.721 Å, b = 5.871 Å, c = 6.162 Å, β = 90.02 °
H ×4 at 0.8403 0.6179 0.5191; neighbours 1 O at 0.97 Å
H ×4 at 0.8356 0.8824 0.4959; neighbours 1 O at 0.97 Å
H ×4 at 0.9753 0.7063 0.2611; neighbours 1 O at 0.98 Å
H ×4 at 0.6056 0.1764 0.2417; neighbours 1 O at 0.97 Å
H ×4 at 0.6085 0.3101 0.7241; neighbours 1 O at 0.99 Å
H ×4 at 0.5334 0.2584 0.9504; neighbours 1 O at 1.04 Å
H ×4 at 0.9722 0.7896 0.6985; neighbours 1 O at 1.01 Å
Br ×4 at 0.7495 0.2525 0.5023
O ×4 at 0.8877 0.7535 0.5058; neighbours 2 H at 0.97 Å
O ×4 at 0.5347 0.1532 0.1621; neighbours 2 H at 0.97 Å
O ×4 at 0.5353 0.3403 0.8001; neighbours 3 H at 0.99–1.04 Å
Volume 106.0 Å³ per formula unit, formation energy -1072 kJ/mol

### ErAuCd
Space group P-62m (No. 189), 9 atoms in the conventional cell
Cell: a = 7.665 Å, c = 3.814 Å
Er ×3 at 0.5983 0.0000 0.5000; neighbours 5 Au at 3.02–3.08 Å, 6 Cd at 3.19–3.31 Å, 6 Er at 3.81–4.05 Å
Cd ×3 at 0.2645 0.0000 0.0000; neighbours 4 Au at 2.78–2.86 Å, 6 Er at 3.19–3.31 Å, 2 Cd at 3.51 Å
Au ×2 at 0.3333 0.6667 0.0000; neighbours 3 Cd at 2.86 Å, 6 Er at 3.02 Å
Au ×1 at 0.0000 0.0000 0.5000; neighbours 6 Cd at 2.78 Å, 3 Er at 3.08 Å
Volume 64.7 Å³ per formula unit, formation energy -196 kJ/mol